## Relaxed crystal structure (calculated, ±1.2 kcal/mol per atom)

### Co5NiN4
Space group P2_1/m (No. 11), 20 atoms in the conventional cell
Cell: a = 4.678 Å, b = 5.770 Å, c = 7.089 Å, β = 93.77 °
Co ×4 at 0.2486 0.4751 0.4821
Co ×4 at 0.2045 0.5239 0.1138
Co ×2 at 0.7611 0.2500 0.2207
Ni ×2 at 0.6783 0.7500 0.1648
N ×4 at 0.5087 0.0045 0.2887
N ×2 at 0.9598 0.2500 0.4613
N ×2 at 0.0255 0.2500 0.0204
Volume 95.5 Å³ per formula unit, formation energy 51 kcal/mol